Lowest-energy products of mixtures of solids, 0 K (computed, from a machine-learned potential)

11 P2S3 + 11 FeS → FeP4 + 2 P4S7 + 10 FePS3   -724 ± 90 kJ/mol
BaF2 + CoF2 → BaCoF4   -5 ± 4 kJ/mol
RuCl3 + HoCl3: no products of lower energy found
Sb2O5 + 10 Na → 2 Na2O + Na3Sb + Na3SbO3   -1214 ± 30 kJ/mol

Crystal structures (±6 kJ/mol per atom)

Tm2SbTe
Space group R-3m (No. 166), 12 atoms in the conventional cell
Cell: a = 4.305 Å, c = 21.070 Å
Tm ×6 at 0.3333 0.6667 0.9199; neighbours 3 Sb at 3.00 Å, 3 Te at 3.08 Å, 12 Tm at 4.19–4.41 Å
Sb ×3 at 0.3333 0.6667 0.6667; neighbours 6 Tm at 3.00 Å
Te ×3 at 0.6667 0.3333 0.8333; neighbours 6 Tm at 3.08 Å
Volume 112.7 Å³ per formula unit, formation energy -563 kJ/mol

ThSb2
Space group P4/nmm (No. 129), 6 atoms in the conventional cell, origin choice 2
Cell: a = 4.329 Å, c = 9.199 Å
Th ×2 at 0.7500 0.7500 0.2740; neighbours 9 Sb at 3.19–3.32 Å, 4 Th at 4.33 Å
Sb ×2 at 0.7500 0.2500 0.0000; neighbours 4 Sb at 3.06 Å, 4 Th at 3.32 Å
Sb ×2 at 0.7500 0.7500 0.6294; neighbours 5 Th at 3.19–3.27 Å
Volume 86.2 Å³ per formula unit, formation energy -275 kJ/mol
Same arrangement of atoms: TbTe2, GdTe2, NpTe2, NdTe2

GSb, G = Ce, Pr, Tb, Dy, Ho and Yb, space group Fm-3m (No. 225) (±1.2 kcal/mol per atom)

| compound | a (Å) | volume per formula unit (Å³) | G–Sb distance (Å) | formation energy (kcal/mol) |
| --- | --- | --- | --- | --- |
| CeSb | 6.388 | 65.2 | 3.19 | -64 |
| PrSb | 6.337 | 63.6 | 3.17 | -66 |
| TbSb | 6.153 | 58.2 | 3.08 | -63 |
| DySb | 6.140 | 57.9 | 3.07 | -63 |
| HoSb | 6.120 | 57.3 | 3.06 | -63 |
| YbSb | 6.085 | 56.3 | 3.04 | -45 |

Crystal structure (±0.15 kcal/mol per atom)

Sb
Space group P1 (No. 1), 7 atoms in the conventional cell
Cell: a = 4.425 Å, b = 6.324 Å, c = 8.085 Å, α = 75.38 °, β = 88.77 °, γ = 79.93 °
Sb ×1 at 0.0284 0.9537 0.0349; neighbours 5 Sb at 2.85–3.24 Å
Sb ×1 at 0.4399 0.5133 0.4703; neighbours 4 Sb at 2.88–3.25 Å
Sb ×1 at 0.2239 0.4792 0.0978; neighbours 4 Sb at 2.89–3.25 Å
Sb ×1 at 0.7041 0.4994 0.8383; neighbours 4 Sb at 2.86–3.19 Å
Sb ×1 at 0.5804 0.9727 0.7742; neighbours 4 Sb at 2.86–3.19 Å
Sb ×1 at 0.5838 0.9389 0.2954; neighbours 4 Sb at 2.85–3.24 Å
Sb ×1 at 0.9395 0.1428 0.4891; neighbours 3 Sb at 2.86–2.90 Å
Volume 30.8 Å³ per formula unit, formation energy 3 kcal/mol